## Crystal structures (computed, machine-learned potential, ±0.05 eV/atom)

AgCa2YO5
Space group Cc (No. 9), 36 atoms in the conventional cell
Cell: a = 14.863 Å, b = 6.096 Å, c = 6.049 Å, β = 109.88 °
Ca ×4 at 0.8488 0.7284 0.1080; neighbours 6 O at 2.27–2.51 Å
Ca ×4 at 0.6324 0.2091 0.3045; neighbours 6 O at 2.21–3.14 Å
Y ×4 at 0.9868 0.1797 0.1658; neighbours 5 O at 2.15–2.50 Å
Ag ×4 at 0.7540 0.7127 0.5247; neighbours 5 O at 1.98–2.47 Å
O ×4 at 0.9973 0.1452 0.8122; neighbours 2 Y at 2.15–2.21 Å, 2 Ca at 2.21–2.27 Å
O ×4 at 0.8847 0.6176 0.7612; neighbours 1 Ag at 2.06 Å, 1 Y at 2.18 Å, 2 Ca at 2.29–2.43 Å
O ×4 at 0.6141 0.8555 0.4071; neighbours 1 Ag at 2.14 Å, 1 Y at 2.23 Å, 2 Ca at 2.28–2.36 Å
O ×4 at 0.6996 0.4509 0.6275; neighbours 2 Ag at 1.98–2.47 Å, 3 Ca at 2.38–2.68 Å
O ×4 at 0.8238 0.0569 0.9154; neighbours 1 Ag at 1.99 Å, 3 Ca at 2.28–3.14 Å, 1 Y at 2.50 Å
Volume 128.8 Å³ per formula unit, formation energy -2.395 eV/atom

LiNiP2O7
Space group Cc (No. 9), 44 atoms in the conventional cell
Cell: a = 13.289 Å, b = 4.865 Å, c = 8.131 Å, β = 98.67 °
Li ×4 at 0.7561 0.7475 0.4956; neighbours 4 O at 1.89–2.24 Å
Ni ×4 at 0.5054 0.9999 0.4950; neighbours 4 O at 1.78–1.85 Å
P ×4 at 0.6102 0.6250 0.7608; neighbours 4 O at 1.46–1.62 Å
P ×4 at 0.9007 0.1248 0.7293; neighbours 4 O at 1.46–1.62 Å
O ×4 at 0.6969 0.4393 0.8011; neighbours 1 P at 1.46 Å, 1 Li at 1.89 Å
O ×4 at 0.6020 0.8491 0.8942; neighbours 1 P at 1.55 Å, 1 Ni at 1.78 Å
O ×4 at 0.8141 0.0613 0.1890; neighbours 1 P at 1.46 Å, 1 Li at 1.89 Å
O ×4 at 0.9088 0.6513 0.0958; neighbours 1 P at 1.55 Å, 1 Ni at 1.78 Å
O ×4 at 0.5055 0.5484 0.2451; neighbours 2 P at 1.62 Å
O ×4 at 0.9044 0.7360 0.4000; neighbours 1 P at 1.54 Å, 1 Ni at 1.85 Å, 1 Li at 2.23 Å
O ×4 at 0.6065 0.2361 0.0900; neighbours 1 P at 1.54 Å, 1 Ni at 1.85 Å, 1 Li at 2.24 Å
Volume 129.9 Å³ per formula unit, formation energy -2.084 eV/atom

CsCuUSe3
Space group Cmcm (No. 63), 24 atoms in the conventional cell
Cell: a = 4.121 Å, b = 15.672 Å, c = 10.661 Å
Cs ×4 at 0.5000 0.2424 0.2500; neighbours 8 Se at 3.55–3.81 Å
U ×4 at 0.5000 0.5000 0.5000; neighbours 6 Se at 2.82–2.84 Å
Cu ×4 at 0.0000 0.4661 0.2500; neighbours 4 Se at 2.45–2.51 Å
Se ×8 at 0.0000 0.3816 0.0572; neighbours 1 Cu at 2.45 Å, 2 U at 2.84 Å, 3 Cs at 3.64–3.81 Å
Se ×4 at 0.5000 0.4422 0.7500; neighbours 2 Cu at 2.51 Å, 2 U at 2.82 Å, 2 Cs at 3.55 Å
Volume 172.1 Å³ per formula unit, formation energy -1.395 eV/atom

Ca5Si2N6
Space group C2/c (No. 15), 52 atoms in the conventional cell
Cell: a = 9.796 Å, b = 6.017 Å, c = 12.674 Å, β = 100.27 °
Ca ×8 at 0.4345 0.7598 0.0007; neighbours 6 N at 2.43–2.86 Å
Ca ×4 at 0.5000 0.1184 0.2500; neighbours 6 N at 2.34–2.95 Å
Ca ×8 at 0.8466 0.9140 0.7835; neighbours 5 N at 2.31–2.47 Å
Si ×8 at 0.7769 0.8702 0.0760; neighbours 4 N at 1.71–1.82 Å, 1 Si at 2.39 Å
N ×8 at 0.3488 0.9591 0.3523; neighbours 1 Si at 1.74 Å, 5 Ca at 2.34–2.83 Å
N ×8 at 0.9415 0.0434 0.6276; neighbours 1 Si at 1.71 Å, 5 Ca at 2.31–2.56 Å
N ×8 at 0.2756 0.9316 0.5626; neighbours 2 Si at 1.78–1.82 Å, 4 Ca at 2.47–2.95 Å
Volume 183.8 Å³ per formula unit, formation energy -1.262 eV/atom

Li3Fe5P6O24
Space group P1 (No. 1), 38 atoms in the conventional cell
Cell: a = 7.945 Å, b = 8.007 Å, c = 8.420 Å, α = 102.25 °, β = 114.22 °, γ = 106.48 °
Li ×1 at 0.3019 0.8526 0.3659; neighbours 4 O at 1.93–2.45 Å
Li ×1 at 0.7345 0.0915 0.1034; neighbours 4 O at 1.81–2.12 Å
Li ×1 at 0.0720 0.2675 0.5224; neighbours 4 O at 1.86–2.07 Å
Fe ×1 at 0.8166 0.2782 0.8491; neighbours 6 O at 1.88–2.39 Å
Fe ×1 at 0.5548 0.5853 0.2077; neighbours 5 O at 1.84–2.02 Å
Fe ×1 at 0.2047 0.9750 0.0258; neighbours 4 O at 1.83–1.92 Å
Fe ×1 at 0.5091 0.4598 0.6596; neighbours 5 O at 1.87–2.01 Å
Fe ×1 at 0.0183 0.6763 0.4898; neighbours 6 O at 1.95–2.26 Å
P ×1 at 0.8410 0.7438 0.0736; neighbours 4 O at 1.47–1.58 Å
P ×1 at 0.6493 0.2686 0.3959; neighbours 4 O at 1.49–1.57 Å
P ×1 at 0.7284 0.8358 0.6022; neighbours 4 O at 1.52–1.55 Å
P ×1 at 0.3545 0.1065 0.7617; neighbours 4 O at 1.52–1.54 Å
P ×1 at 0.2178 0.5849 0.8605; neighbours 4 O at 1.51–1.54 Å
P ×1 at 0.1668 0.4242 0.2649; neighbours 4 O at 1.51–1.53 Å
O ×1 at 0.9153 0.7924 0.6402; neighbours 1 P at 1.54 Å, 1 Fe at 1.98 Å
O ×1 at 0.6609 0.3231 0.5922; neighbours 1 P at 1.57 Å, 2 Fe at 2.00–2.17 Å
O ×1 at 0.8354 0.7038 0.2472; neighbours 1 P at 1.58 Å, 2 Fe at 2.01–2.07 Å
O ×1 at 0.7005 0.4506 0.3518; neighbours 1 P at 1.56 Å, 2 Fe at 2.02–2.26 Å
O ×1 at 0.7986 0.0388 0.7231; neighbours 1 P at 1.52 Å, 1 Fe at 1.92 Å
O ×1 at 0.4272 0.1315 0.2628; neighbours 1 P at 1.53 Å, 1 Fe at 1.86 Å
O ×1 at 0.7452 0.5464 0.9157; neighbours 1 P at 1.56 Å, 2 Fe at 1.99–2.39 Å
O ×1 at 0.7914 0.1846 0.3833; neighbours 1 P at 1.49 Å, 2 Li at 1.86–2.12 Å
O ×1 at 0.2609 0.1119 0.8878; neighbours 1 P at 1.53 Å, 1 Fe at 1.85 Å
O ×1 at 0.3256 0.2518 0.6756; neighbours 1 P at 1.52 Å, 1 Fe at 1.95 Å, 1 Li at 1.95 Å
O ×1 at 0.6036 0.8080 0.3939; neighbours 1 P at 1.55 Å, 1 Fe at 1.93 Å, 1 Li at 2.45 Å
O ×1 at 0.4075 0.5467 0.9466; neighbours 1 P at 1.53 Å, 1 Fe at 1.92 Å
O ×1 at 0.2897 0.7941 0.9652; neighbours 1 P at 1.53 Å, 1 Fe at 1.83 Å
O ×1 at 0.9587 0.2762 0.1022; neighbours 1 P at 1.53 Å, 1 Fe at 1.97 Å, 1 Li at 1.97 Å
O ×1 at 0.5813 0.1581 0.8779; neighbours 1 P at 1.53 Å, 1 Fe at 1.98 Å, 1 Li at 2.07 Å
O ×1 at 0.2514 0.9155 0.5983; neighbours 1 P at 1.54 Å, 1 Fe at 1.95 Å, 1 Li at 2.14 Å
O ×1 at 0.3150 0.4518 0.1940; neighbours 1 P at 1.51 Å, 1 Fe at 1.84 Å
O ×1 at 0.7333 0.8633 0.0213; neighbours 1 P at 1.47 Å, 1 Li at 1.81 Å
O ×1 at 0.1393 0.5467 0.6503; neighbours 1 P at 1.54 Å, 1 Fe at 1.98 Å, 1 Li at 2.07 Å
O ×1 at 0.0492 0.4611 0.8792; neighbours 1 P at 1.51 Å, 1 Fe at 1.88 Å
O ×1 at 0.5873 0.6948 0.6395; neighbours 1 P at 1.53 Å, 1 Fe at 1.87 Å
O ×1 at 0.0676 0.8446 0.1336; neighbours 1 P at 1.55 Å, 1 Fe at 1.92 Å, 1 Li at 2.05 Å
O ×1 at 0.1450 0.6044 0.3375; neighbours 1 P at 1.53 Å, 1 Li at 1.93 Å, 1 Fe at 2.02 Å
O ×1 at 0.2403 0.3498 0.4204; neighbours 1 P at 1.52 Å, 1 Li at 1.91 Å, 1 Fe at 2.01 Å
Volume 434.1 Å³ per formula unit, formation energy -2.252 eV/atom

Li3MnSb4O12
Space group P1 (No. 1), 20 atoms in the conventional cell
Cell: a = 5.210 Å, b = 5.478 Å, c = 7.571 Å, α = 86.08 °, β = 89.97 °, γ = 89.97 °
Li ×1 at 0.5013 0.0486 0.7783; neighbours 6 O at 1.98–2.40 Å
Li ×1 at 0.9981 0.5648 0.7815; neighbours 6 O at 1.99–2.31 Å
Li ×1 at 0.5021 0.0526 0.2765; neighbours 6 O at 2.01–2.36 Å
Mn ×1 at 0.9990 0.5553 0.2737; neighbours 6 O at 2.06–2.34 Å
Sb ×1 at 0.0005 0.9998 0.9902; neighbours 6 O at 1.97–2.05 Å
Sb ×1 at 0.4997 0.4857 0.5032; neighbours 6 O at 1.96–2.08 Å
Sb ×1 at 0.0019 0.9893 0.5010; neighbours 6 O at 1.97–2.08 Å
Sb ×1 at 0.4979 0.4908 0.9897; neighbours 6 O at 1.99–2.02 Å
O ×1 at 0.7004 0.7824 0.4191; neighbours 2 Sb at 2.00–2.06 Å, 1 Li at 2.05 Å, 1 Mn at 2.32 Å
O ×1 at 0.8679 0.9675 0.7448; neighbours 2 Sb at 1.97–2.00 Å, 2 Li at 1.98–2.31 Å
O ×1 at 0.6793 0.1697 0.0499; neighbours 2 Sb at 1.98–2.02 Å, 2 Li at 2.01–2.39 Å
O ×1 at 0.8018 0.2850 0.4226; neighbours 2 Sb at 1.98–2.04 Å, 1 Mn at 2.07 Å, 1 Li at 2.34 Å
O ×1 at 0.1921 0.2991 0.9174; neighbours 2 Sb at 1.97–2.01 Å, 2 Li at 2.00–2.40 Å
O ×1 at 0.6341 0.4671 0.7455; neighbours 2 Sb at 1.96–1.99 Å, 2 Li at 1.99–2.39 Å
O ×1 at 0.3806 0.4640 0.2420; neighbours 2 Sb at 2.00–2.08 Å, 1 Mn at 2.07 Å, 1 Li at 2.34 Å
O ×1 at 0.8184 0.6707 0.0415; neighbours 2 Sb at 1.99–2.05 Å, 1 Mn at 2.06 Å, 1 Li at 2.29 Å
O ×1 at 0.1709 0.6547 0.5450; neighbours 2 Sb at 1.98–2.04 Å, 1 Li at 2.03 Å, 1 Mn at 2.34 Å
O ×1 at 0.3017 0.7926 0.9171; neighbours 2 Li at 1.99–2.30 Å, 2 Sb at 1.99–2.03 Å
O ×1 at 0.1246 0.9626 0.2412; neighbours 2 Sb at 2.00–2.08 Å, 1 Li at 2.05 Å, 1 Mn at 2.32 Å
O ×1 at 0.3276 0.1571 0.5494; neighbours 2 Sb at 1.98–2.02 Å, 2 Li at 2.01–2.36 Å
Volume 215.6 Å³ per formula unit, formation energy -1.826 eV/atom

---

## Polymorphs of Y2AgAl (±0.6 kcal/mol)

1) Fm-3m, 94.9 Å³ per formula unit, energy above the lowest 0.0 kcal/mol
   Y: 4 Ag at 3.14 Å, 4 Al at 3.14 Å, 6 Y at 3.62 Å
   Al: 8 Y at 3.14 Å
   Ag: 8 Y at 3.14 Å
2) P4/mmm, 94.3 Å³ per formula unit, energy above the lowest 0.6 kcal/mol
   Y: 4 Al at 3.13 Å, 4 Ag at 3.13 Å, 6 Y at 3.57–3.64 Å
   Al: 8 Y at 3.13 Å
   Ag: 8 Y at 3.13 Å, 2 Ag at 3.57 Å

---

## Polymorphs of AgZnN (±7 meV/atom)

A) P-6m2, 43.6 Å³ per formula unit, relative energy 0 meV/atom
   Zn: 3 N at 1.98 Å
   Ag: 2 N at 2.13 Å
   N: 3 Zn at 1.98 Å, 2 Ag at 2.13 Å
B) Cmce, 46.3 Å³ per formula unit, relative energy 77 meV/atom
   Zn: 3 N at 1.93–2.06 Å
   Ag: 2 N at 2.13 Å
   N: 3 Zn at 1.93–2.06 Å, 2 Ag at 2.13 Å

---

## Z2AgZn (Fm-3m), Z = La, Pr, Pm, Sm, Eu, Tm and Yb (±0.05 eV per atom)

compound	a (Å)	volume per formula unit (Å³)	Z–Ag distance (Å)	formation energy from the elements (eV per formula unit)
La2AgZn	7.547	107.5	3.27	-0.97
Pr2AgZn	7.384	100.7	3.20	-1.07
Pm2AgZn	7.302	97.3	3.16	-1.13
Sm2AgZn	7.281	96.5	3.15	-1.17
Eu2AgZn	7.598	109.7	3.29	-0.90
Tm2AgZn	7.061	88.0	3.06	-1.30
Yb2AgZn	7.263	95.8	3.14	-0.98

---

## Polymorphs of AgZnF5 (±5 kJ/mol)

a) P1, 87.5 Å³ per formula unit, relative energy 0.0 kJ/mol; a = 4.759 Å, b = 5.291 Å, c = 7.499 Å, α = 99.3 °, β = 106.6 °, γ = 98.3 °
   Zn: 4 to 6 F at 1.84–2.10 Å
   Ag: 4 to 6 F at 1.88–2.63 Å
   F: 0 to 2 Ag at 1.88–2.63 Å, 0 to 2 Zn at 1.84–2.10 Å

b) P-1, 92.4 Å³ per formula unit, relative energy 18.0 kJ/mol; a = 4.897 Å, b = 5.462 Å, c = 7.792 Å, α = 106.1 °, β = 98.3 °, γ = 107.6 °
   Zn: 5 F at 1.84–2.05 Å
   Ag: 6 F at 1.89–2.48 Å
   F: 1 Zn at 1.84–2.05 Å, 1 to 2 Ag at 1.89–2.48 Å

c) P-1, 90.7 Å³ per formula unit, relative energy 52.0 kJ/mol; a = 5.084 Å, b = 7.549 Å, c = 10.022 Å, α = 90.3 °, β = 99.2 °, γ = 106.9 °
   Zn: 5 to 6 F at 1.90–2.23 Å
   Ag: 6 F at 1.87–2.61 Å
   F: 0 to 2 Zn at 1.90–2.23 Å, 1 to 2 Ag at 1.87–2.61 Å

---

## Polymorphs of LiAgZn2 (±0.6 kcal/mol)

A) Fm-3m, 59.2 Å³ per formula unit, relative energy 0.0 kcal/mol
   Li: 8 Zn at 2.68 Å, 6 Ag at 3.09 Å
   Zn: 4 Ag at 2.68 Å, 4 Li at 2.68 Å
   Ag: 8 Zn at 2.68 Å, 6 Li at 3.09 Å
B) F222, 58.8 Å³ per formula unit, relative energy 0.3 kcal/mol
   Li: 10 Zn at 2.67–3.09 Å, 4 Ag at 2.67 Å
   Zn: 4 Ag at 2.67 Å, 4 Zn at 2.67 Å, 6 Li at 3.08–3.09 Å
   Zn: 4 Zn at 2.67 Å, 4 Li at 2.67 Å, 6 Ag at 3.08–3.09 Å
   Ag: 10 Zn at 2.67–3.09 Å, 4 Li at 2.67 Å

---

## Polymorphs of Ag4MgZn2O8 (±7 meV/atom)

A) P1, 188.5 Å³ per formula unit, relative energy 0 meV/atom; a = 6.109 Å, b = 6.199 Å, c = 6.388 Å, α = 114.4 °, β = 90.2 °, γ = 118.0 °
   Mg: 4 O at 1.95–1.99 Å
   Zn: 4 to 6 O at 1.90–2.22 Å
   Ag: 4 to 6 O at 1.96–2.70 Å
   O: 1 to 3 Ag at 1.96–2.70 Å, 1 to 2 Zn at 1.90–2.22 Å, 0 to 1 Mg at 1.95–1.99 Å
B) P-1, 176.4 Å³ per formula unit, relative energy 17 meV/atom; a = 3.255 Å, b = 6.215 Å, c = 8.957 Å, α = 80.7 °, β = 85.1 °, γ = 81.2 °
   Mg: 6 O at 2.06–2.12 Å
   Zn: 5 O at 1.96–2.29 Å
   Ag: 4 O at 1.94–2.24 Å
   O: 1 to 3 Ag at 1.94–2.24 Å, 1 to 2 Zn at 1.96–2.29 Å, 0 to 2 Mg at 2.06–2.12 Å
C) P-1, 200.4 Å³ per formula unit, relative energy 80 meV/atom; a = 3.072 Å, b = 8.128 Å, c = 8.301 Å, α = 101.5 °, β = 97.0 °, γ = 94.6 °
   Mg: 6 O at 2.02–2.12 Å
   Zn: 4 O at 2.03 Å
   Ag: 4 to 5 O at 2.04–2.54 Å
   O: 0 to 2 Mg at 2.02–2.12 Å, 2 to 3 Ag at 2.04–2.54 Å, 0 to 2 Zn at 2.03 Å
D) Amm2, 200.5 Å³ per formula unit, relative energy 144 meV/atom; a = 10.736 Å, b = 3.327 Å, c = 11.226 Å
   Mg: 3 O at 1.87–1.92 Å
   Zn: 4 O at 1.91–2.08 Å
   Ag: 5 to 6 O at 2.13–2.76 Å
   O: 0 to 1 O at 1.22 Å, 0 to 4 Ag at 2.13–2.76 Å, 0 to 1 Mg at 1.87–1.92 Å, 0 to 2 Zn at 1.91–2.08 Å

---

## Polymorphs of Ag2ZnO4 (±5 kJ/mol)

A) C222_1, 81.3 Å³ per formula unit, energy above the lowest 0.0 kJ/mol; a = 3.476 Å, b = 10.535 Å, c = 8.884 Å
   Zn: 4 O at 2.05–2.09 Å
   Ag: 6 O at 1.98–2.74 Å
   O: 2 to 4 Ag at 1.98–2.74 Å, 0 to 2 Zn at 2.05–2.09 Å

B) C2/c, 79.3 Å³ per formula unit, energy above the lowest 38.2 kJ/mol; a = 7.736 Å, b = 10.200 Å, c = 5.545 Å, β = 133.5 °
   Zn: 6 O at 2.11–2.33 Å
   Ag: 4 O at 1.98–2.00 Å
   O: 2 Ag at 1.98–2.00 Å, 1 to 2 Zn at 2.11–2.33 Å

C) P1, 89.0 Å³ per formula unit, energy above the lowest 66.8 kJ/mol; a = 5.720 Å, b = 6.788 Å, c = 15.412 Å, α = 94.2 °, β = 97.0 °, γ = 114.8 °
   Zn: 4 to 5 O at 1.94–2.26 Å
   Ag: 4 to 6 O at 1.96–2.76 Å
   O: 1 to 4 Ag at 1.96–2.76 Å, 0 to 2 Zn at 1.94–2.26 Å

---

## Polymorphs of Ag3Zn (±0.6 kcal/mol)

1) P6_3/mmc, 64.5 Å³ per formula unit, relative energy 0.2 kcal/mol
   Zn: 12 Ag at 2.83 Å
   Ag: 8 Ag at 2.81–2.86 Å, 4 Zn at 2.83 Å

2) Pm-3m, 64.6 Å³ per formula unit, relative energy 0.0 kcal/mol
   Zn: 12 Ag at 2.84 Å
   Ag: 4 Zn at 2.84 Å, 8 Ag at 2.84 Å

3) I4/mmm, 64.6 Å³ per formula unit, relative energy 0.2 kcal/mol
   Zn: 12 Ag at 2.83 Å
   Ag: 8 Ag at 2.83 Å, 4 Zn at 2.84 Å
   Ag: 4 Zn at 2.83 Å, 8 Ag at 2.84 Å